## Crystal structures (computed, ±1.2 kcal/mol per atom)

BiZr3F15
Space group C2/c (No. 15), 76 atoms in the conventional cell
Cell: a = 10.515 Å, b = 12.385 Å, c = 8.131 Å, β = 106.10 °
Zr ×4 at 0.5000 0.2563 0.7500
Zr ×8 at 0.2906 0.0309 0.1746
Bi ×4 at 0.5000 0.6782 0.7500
F ×4 at 0.5000 0.9680 0.7500
F ×8 at 0.1527 0.9004 0.4741
F ×8 at 0.6386 0.8634 0.2801
F ×8 at 0.5249 0.7591 0.4991
F ×8 at 0.1397 0.1298 0.2775
F ×8 at 0.6567 0.1878 0.3163
F ×8 at 0.8686 0.0651 0.8573
F ×8 at 0.3355 0.9844 0.9444
Volume 254.3 Å³ per formula unit, formation energy -1586 kcal/mol

---

BeO
Space group P6_3mc (No. 186), 4 atoms in the conventional cell
Cell: a = 2.684 Å, c = 4.357 Å
Be ×2 at 0.3333 0.6667 0.9998
O ×2 at 0.3333 0.6667 0.3777
Volume 13.6 Å³ per formula unit, formation energy -146 kcal/mol
Same arrangement of atoms: CrH, CdTe, TlN, GaAs

---

H9BrO4
Space group P2_1 (No. 4), 56 atoms in the conventional cell
Cell: a = 6.581 Å, b = 12.730 Å, c = 7.116 Å, β = 107.75 °
H ×2 at 0.3345 0.7342 0.6877
H ×2 at 0.4995 0.8145 0.8029
H ×2 at 0.5613 0.7501 0.2723
H ×2 at 0.4665 0.7652 0.4486
H ×2 at 0.0417 0.8710 0.0474
H ×2 at 0.2297 0.7820 0.1708
H ×2 at 0.9695 0.7580 0.1229
H ×2 at 0.9075 0.6993 0.3560
H ×2 at 0.7641 0.6322 0.1785
H ×2 at 0.9791 0.6931 0.6656
H ×2 at 0.0063 0.8074 0.5973
H ×2 at 0.6817 0.6591 0.7681
H ×2 at 0.8682 0.5742 0.8595
H ×2 at 0.0584 0.4897 0.1568
H ×2 at 0.1917 0.4928 0.0100
H ×2 at 0.4385 0.4769 0.5075
H ×2 at 0.5959 0.4828 0.3712
H ×2 at 0.6773 0.5346 0.6011
Br ×2 at 0.1170 0.4759 0.4875
Br ×2 at 0.5503 0.4804 0.0586
O ×2 at 0.4857 0.7530 0.7192
O ×2 at 0.4316 0.7464 0.3099
O ×2 at 0.0794 0.7945 0.0730
O ×2 at 0.8149 0.7030 0.2181
O ×2 at 0.0540 0.7351 0.5933
O ×2 at 0.7899 0.6133 0.7409
O ×2 at 0.0455 0.4859 0.0160
O ×2 at 0.5920 0.4752 0.5095
Volume 141.9 Å³ per formula unit, formation energy -330 kcal/mol

---

ZnH15C5P2NO9
Space group P2_12_12_1 (No. 19), 132 atoms in the conventional cell
Cell: a = 10.278 Å, b = 10.545 Å, c = 11.299 Å
Zn ×4 at 0.4403 0.2019 0.8799
P ×4 at 0.6830 0.1614 0.0445
P ×4 at 0.4954 0.4293 0.7049
H ×4 at 0.7106 0.0547 0.8810
H ×4 at 0.5062 0.2962 0.5523
H ×4 at 0.7626 0.0528 0.1961
H ×4 at 0.7197 0.4667 0.1692
H ×4 at 0.4281 0.5363 0.9851
H ×4 at 0.5983 0.5171 0.9720
H ×4 at 0.5147 0.3754 0.1276
H ×4 at 0.4389 0.5057 0.2011
H ×4 at 0.5791 0.6731 0.2882
H ×4 at 0.7505 0.6586 0.2743
H ×4 at 0.7350 0.6781 0.0566
H ×4 at 0.6592 0.8107 0.1240
H ×4 at 0.6268 0.3359 0.3147
H ×4 at 0.7282 0.4567 0.3747
H ×4 at 0.5557 0.4743 0.3805
C ×4 at 0.5204 0.5501 0.0302
C ×4 at 0.5196 0.4767 0.1450
C ×4 at 0.6578 0.6424 0.2302
C ×4 at 0.6533 0.7084 0.1115
C ×4 at 0.6370 0.4372 0.3299
N ×4 at 0.6407 0.5027 0.2138
O ×4 at 0.5737 0.5511 0.7168
O ×4 at 0.5285 0.3413 0.8067
O ×4 at 0.7532 0.1263 0.9264
O ×4 at 0.5389 0.1802 0.0257
O ×4 at 0.7528 0.2757 0.0945
O ×4 at 0.3494 0.4488 0.6935
O ×4 at 0.5488 0.3717 0.5845
O ×4 at 0.6963 0.0453 0.1303
O ×4 at 0.5338 0.6825 0.0521
Volume 306.2 Å³ per formula unit, formation energy -758 kcal/mol

---

Dy2RuAg
Space group Fm-3m (No. 225), 16 atoms in the conventional cell
Cell: a = 6.936 Å
Dy ×8 at 0.7500 0.2500 0.2500
Ag ×4 at 0.5000 0.5000 0.5000
Ru ×4 at 0.0000 0.0000 0.0000
Volume 83.4 Å³ per formula unit, formation energy -30 kcal/mol
Same arrangement of atoms: BeTiIr2, LiPt2Si, Hf2MnCo, Li2IrIn

---

Ba2Cu2Te4Br2O11
Space group P-1 (No. 2), 42 atoms in the conventional cell
Cell: a = 9.270 Å, b = 9.273 Å, c = 9.338 Å, α = 100.04 °, β = 99.68 °, γ = 108.25 °
Ba ×2 at 0.2658 0.0179 0.5713
Ba ×2 at 0.7685 0.5186 0.5698
Cu ×2 at 0.5503 0.8010 0.7036
Cu ×2 at 0.9484 0.6980 0.2953
Te ×2 at 0.6851 0.2097 0.7880
Te ×2 at 0.9581 0.9339 0.7859
Te ×2 at 0.7954 0.3029 0.1980
Te ×2 at 0.5554 0.5395 0.1938
Br ×2 at 0.1065 0.3539 0.0412
Br ×2 at 0.3319 0.0852 0.9608
O ×2 at 0.3257 0.7627 0.6677
O ×2 at 0.5139 0.5768 0.6710
O ×2 at 0.4266 0.9917 0.3302
O ×2 at 0.7404 0.6781 0.3270
O ×2 at 0.7559 0.8243 0.6656
O ×2 at 0.1725 0.7377 0.3297
O ×2 at 0.9913 0.9226 0.3324
O ×2 at 0.9280 0.4918 0.3320
O ×2 at 0.5505 0.2937 0.6874
O ×2 at 0.0395 0.7990 0.6776
O ×2 at 0.3468 0.6009 0.8919
Volume 364.6 Å³ per formula unit, formation energy -771 kcal/mol

* * *

## Crystal structures (±0.03 eV/atom)

### Li14Fe2S9
Space group P-3 (No. 147), 25 atoms in the conventional cell
Cell: a = 6.974 Å, c = 9.768 Å
Li ×6 at 0.0212 0.6751 0.9109; neighbours 4 S at 2.43–2.54 Å
Li ×6 at 0.3233 0.9611 0.5899; neighbours 4 S at 2.40–2.49 Å
Li ×2 at 0.0000 0.0000 0.2508; neighbours 4 S at 2.43–2.45 Å
Fe ×2 at 0.3333 0.6667 0.2553; neighbours 4 S at 2.35 Å
S ×6 at 0.3114 0.9723 0.3381; neighbours 1 Fe at 2.35 Å, 6 Li at 2.40–2.49 Å
S ×2 at 0.3333 0.6667 0.0144; neighbours 1 Fe at 2.35 Å, 6 Li at 2.43–2.54 Å
S ×1 at 0.0000 0.0000 0.0000; neighbours 8 Li at 2.45–2.50 Å
Volume 411.4 Å³ per formula unit, formation energy -1.358 eV/atom

---

### NbS2Cl2
Space group C2/m (No. 12), 20 atoms in the conventional cell
Cell: a = 6.233 Å, b = 11.029 Å, c = 6.610 Å, β = 110.91 °
Nb ×4 at 0.5000 0.3701 0.0000; neighbours 4 S at 2.47 Å, 4 Cl at 2.56–2.58 Å, 1 Nb at 2.87 Å
S ×4 at 0.1506 0.0000 0.3274; neighbours 1 S at 2.01 Å, 2 Nb at 2.48 Å
S ×4 at 0.6548 0.0000 0.8585; neighbours 1 S at 2.01 Å, 2 Nb at 2.47 Å
Cl ×8 at 0.2763 0.2928 0.2322; neighbours 2 Nb at 2.56–2.58 Å
Volume 106.1 Å³ per formula unit, formation energy -1.211 eV/atom